## Crystal structures (calculated, from a machine-learned potential, ±0.05 eV per atom)

SrMgVO3
Space group R3m (No. 160), 18 atoms in the conventional cell
Cell: a = 5.680 Å, c = 8.659 Å
Sr ×3; neighbours 9 O at 2.39–3.07 Å
Mg ×3; neighbours 3 O at 1.89 Å
V ×3; neighbours 6 O at 2.12–2.26 Å
O ×9; neighbours 1 Mg at 1.89 Å, 2 V at 2.12–2.26 Å, 3 Sr at 2.39–3.07 Å
Volume 80.7 Å³ per formula unit, formation energy -13.19 eV per formula unit
Same arrangement of atoms: LiYbNbO3, NaMgMoO3, MgEuTiO3, MgSmTiO3

CoLa5Re3O16
Space group P-1 (No. 2), 25 atoms in the conventional cell
Cell: a = 5.621 Å, b = 5.621 Å, c = 10.122 Å, α = 93.69 °, β = 93.31 °, γ = 90.52 °
La ×1; neighbours 10 O at 2.40–3.28 Å
La ×2; neighbours 12 O at 2.40–3.33 Å
La ×2; neighbours 12 O at 2.41–3.24 Å
Co ×1; neighbours 6 O at 2.07–2.14 Å
Re ×1; neighbours 6 O at 1.92–2.02 Å
Re ×2; neighbours 6 O at 1.90–2.07 Å, 1 Re at 2.38 Å
O ×2; neighbours 2 Re at 1.96–2.04 Å, 3 La at 2.58–3.07 Å
O ×2; neighbours 1 Re at 1.94 Å, 3 La at 2.40–2.44 Å
O ×2; neighbours 1 Re at 2.07 Å, 1 Co at 2.07 Å, 4 La at 2.41–3.24 Å
O ×2; neighbours 1 Re at 1.92 Å, 5 La at 2.44–3.28 Å
O ×2; neighbours 1 Re at 1.91 Å, 3 La at 2.54–2.65 Å
O ×2; neighbours 1 Re at 1.90 Å, 3 La at 2.55–2.61 Å
O ×2; neighbours 1 Re at 2.02 Å, 1 Co at 2.07 Å, 4 La at 2.52–3.21 Å
O ×2; neighbours 1 Re at 1.96 Å, 1 Co at 2.14 Å, 4 La at 2.42–3.33 Å
Volume 318.6 Å³ per formula unit, formation energy -68.84 eV per formula unit

IrCl3
Space group Fddd (No. 70), 64 atoms in the conventional cell
Cell: a = 6.907 Å, b = 9.797 Å, c = 20.737 Å
Ir ×16; neighbours 6 Cl at 2.35 Å
Cl ×16; neighbours 2 Ir at 2.35 Å
Cl ×32; neighbours 2 Ir at 2.35 Å
Volume 87.7 Å³ per formula unit, formation energy -2.66 eV per formula unit

OsAsSe
Space group P2_1/c (No. 14), 12 atoms in the conventional cell
Cell: a = 6.081 Å, b = 6.061 Å, c = 6.151 Å, β = 112.37 °
As ×4; neighbours 3 Os at 2.47–2.50 Å, 1 Se at 2.52 Å
Os ×4; neighbours 3 Se at 2.43 Å, 3 As at 2.47–2.50 Å
Se ×4; neighbours 3 Os at 2.43 Å, 1 As at 2.52 Å
Volume 52.4 Å³ per formula unit, formation energy -0.90 eV per formula unit

CeEr3S6
Space group P2_1/m (No. 11), 20 atoms in the conventional cell
Cell: a = 10.927 Å, b = 3.961 Å, c = 11.236 Å, β = 108.54 °
Ce ×2; neighbours 8 S at 2.91–3.03 Å
Er ×2; neighbours 7 S at 2.68–2.88 Å
Er ×2; neighbours 6 S at 2.64–2.74 Å
Er ×2; neighbours 6 S at 2.63–2.76 Å
S ×2; neighbours 4 Er at 2.64–2.84 Å
S ×2; neighbours 3 Er at 2.63–2.69 Å, 1 Ce at 2.96 Å
S ×2; neighbours 4 Er at 2.66–2.74 Å
S ×2; neighbours 3 Er at 2.70–2.76 Å, 2 Ce at 3.03 Å
S ×2; neighbours 3 Er at 2.74–2.83 Å, 2 Ce at 3.02 Å
S ×2; neighbours 2 Er at 2.88 Å, 3 Ce at 2.91–2.94 Å
Volume 230.5 Å³ per formula unit, formation energy -24.39 eV per formula unit

PmEu3
Space group P6_3/mmc (No. 194), 8 atoms in the conventional cell
Cell: a = 7.823 Å, c = 6.305 Å
Pm ×2; neighbours 12 Eu at 3.85–3.91 Å
Eu ×6; neighbours 8 Eu at 3.83–3.99 Å, 4 Pm at 3.85–3.91 Å
Volume 167.1 Å³ per formula unit, formation energy 0.46 eV per formula unit
Same arrangement of atoms: Ru3Rh, CdSn3, CaSm3, Cs3Yb

Na3LaN6
Space group C2/c (No. 15), 40 atoms in the conventional cell
Cell: a = 7.424 Å, b = 20.606 Å, c = 6.340 Å, β = 125.68 °
Na ×4; neighbours 6 N at 2.56–2.68 Å
Na ×4; neighbours 6 N at 2.38–2.54 Å
Na ×4; neighbours 6 N at 2.38–2.55 Å
La ×4; neighbours 6 N at 2.42–2.47 Å
N ×8; neighbours 1 La at 2.47 Å, 3 Na at 2.49–2.68 Å
N ×8; neighbours 3 Na at 2.38–2.56 Å, 1 La at 2.42 Å
N ×8; neighbours 3 Na at 2.38–2.56 Å, 1 La at 2.42 Å
Volume 197.0 Å³ per formula unit, formation energy 16.76 eV per formula unit

MgVS2
Space group R-3m (No. 166), 12 atoms in the conventional cell
Cell: a = 3.615 Å, c = 17.750 Å
Mg ×3; neighbours 6 S at 2.57 Å
V ×3; neighbours 6 S at 2.54 Å
S ×6; neighbours 3 V at 2.54 Å, 3 Mg at 2.57 Å
Volume 66.9 Å³ per formula unit, formation energy -5.45 eV per formula unit
Same arrangement of atoms: RbKCl2, AgYbS2, NaDySe2, CeThN2

* * *

## Crystal structure (±0.07 eV/atom)

### U3Si2
Space group P4/mbm (No. 127), 10 atoms in the conventional cell
Cell: a = 7.318 Å, c = 3.874 Å
U ×4 at 0.8173 0.6827 0.5000; neighbours 6 Si at 2.85–2.96 Å, 11 U at 3.31–3.87 Å
U ×2 at 0.5000 0.5000 0.0000; neighbours 4 Si at 2.94 Å, 10 U at 3.31–3.87 Å
Si ×4 at 0.8849 0.3849 0.0000; neighbours 1 Si at 2.38 Å, 8 U at 2.85–2.96 Å
Volume 103.7 Å³ per formula unit, formation energy -0.391 eV/atom
Same arrangement of atoms: Th3Al2, La3Si2, Be2Nb3, Ta3Ga2